Relaxed crystal structures (calculated, from a machine-learned potential, ±1.2 kcal/mol per atom)

La12Co6In
Space group Im-3 (No. 204), 38 atoms in the conventional cell
Cell: a = 10.199 Å
La ×24 at 0.1924 0.0000 0.6944
In ×2 at 0.5000 0.5000 0.5000
Co ×12 at 0.0000 0.1119 0.5000
Volume 530.4 Å³ per formula unit, formation energy -49 kcal/mol
Same arrangement of atoms: Pr12Ni6Pb, Sm12Co6Pb, Gd12Co6Pb, Nd12Co6Sn

---

Co3In2N4
Space group C2/c (No. 15), 36 atoms in the conventional cell
Cell: a = 8.486 Å, b = 6.493 Å, c = 8.044 Å, β = 91.31 °
In ×8 at 0.6571 0.1907 0.1713
Co ×8 at 0.3751 0.6526 0.5153
Co ×4 at 0.5000 0.7432 0.2500
N ×8 at 0.4092 0.6374 0.0526
N ×8 at 0.6821 0.1399 0.6439
Volume 110.8 Å³ per formula unit, formation energy 78 kcal/mol

---

Co3InN
Space group Pm-3m (No. 221), 5 atoms in the conventional cell
Cell: a = 3.831 Å
In ×1 at 0.5000 0.5000 0.5000
Co ×3 at 0.0000 0.0000 0.5000
N ×1 at 0.0000 0.0000 0.0000
Volume 56.2 Å³ per formula unit, formation energy -10 kcal/mol
Same arrangement of atoms: Er3InN, Lu3TlC, TlTi3N, Sc3BSn

---

Relaxed crystal structure

### Nd2CoIn8
Space group P4/mmm (No. 123), 11 atoms in the conventional cell
Cell: a = 4.577 Å, c = 12.085 Å
Nd ×2 at 0.5000 0.5000 0.6934; neighbours 12 In at 3.23–3.27 Å, 1 Co at 3.70 Å, 5 Nd at 4.58–4.68 Å
In ×4 at 0.0000 0.5000 0.8817; neighbours 2 Co at 2.70 Å, 7 In at 2.86–3.24 Å, 2 Nd at 3.23 Å
In ×2 at 0.0000 0.5000 0.5000; neighbours 8 In at 3.24–3.27 Å, 4 Nd at 3.27 Å
In ×2 at 0.0000 0.0000 0.6935; neighbours 8 In at 3.23–3.27 Å, 4 Nd at 3.24 Å
Co ×1 at 0.5000 0.5000 0.0000; neighbours 8 In at 2.70 Å, 2 Nd at 3.70 Å
Volume 253.1 Å³ per formula unit, formation energy -120 kcal/mol